## Crystal structures (computed, machine-learned potential, ±0.05 eV per atom)

### KAgCO3
Space group Ibca (No. 73), 48 atoms in the conventional cell
Cell: a = 5.742 Å, b = 5.812 Å, c = 19.854 Å
K ×8 at 0.0000 0.2500 0.8206
Ag ×8 at 0.2500 0.6362 0.5000
C ×8 at 0.5000 0.7500 0.6237
O ×8 at 0.5000 0.7500 0.6877
O ×16 at 0.3467 0.8707 0.5913
Volume 82.8 Å³ per formula unit, formation energy -8.53 eV per formula unit

---

### AgTmS2
Space group I4_1md (No. 109), 16 atoms in the conventional cell
Cell: a = 5.347 Å, c = 11.799 Å
Tm ×4 at 0.5000 0.5000 0.2458
Ag ×4 at 0.0000 0.0000 0.2820
S ×4 at 0.5000 0.5000 0.0156
S ×4 at 0.5000 0.5000 0.4721
Volume 84.3 Å³ per formula unit, formation energy -6.15 eV per formula unit

---

### BeH8I2O10
Space group Pccn (No. 56), 84 atoms in the conventional cell
Cell: a = 6.467 Å, b = 15.654 Å, c = 8.700 Å
Be ×4 at 0.2500 0.2500 0.1628
H ×8 at 0.5262 0.2086 0.0073
H ×8 at 0.5086 0.3108 0.0321
H ×8 at 0.3643 0.3646 0.8149
H ×8 at 0.1181 0.3587 0.7984
I ×8 at 0.7608 0.4585 0.9288
O ×8 at 0.8949 0.3619 0.8761
O ×8 at 0.5103 0.4094 0.9649
O ×8 at 0.8582 0.4705 0.1220
O ×8 at 0.4666 0.2543 0.0717
O ×8 at 0.2521 0.3405 0.7527
Volume 220.2 Å³ per formula unit, formation energy -22.03 eV per formula unit

* * *

## Crystal structure

### LiCuHCO4
Space group P6_3/m (No. 176), 48 atoms in the conventional cell
Cell: a = 10.304 Å, c = 5.987 Å
Li ×6 at 0.7851 0.6323 0.2500; neighbours 4 O at 2.02–2.10 Å
Cu ×6 at 0.5000 0.5000 0.0000; neighbours 6 O at 1.93–2.45 Å
H ×6 at 0.5993 0.3911 0.2500; neighbours 1 O at 0.96 Å
C ×6 at 0.7804 0.5856 0.7500; neighbours 3 O at 1.27–1.29 Å
O ×12 at 0.7097 0.5602 0.9373; neighbours 1 C at 1.29 Å, 1 Cu at 1.96 Å, 1 Li at 2.02 Å
O ×6 at 0.9208 0.6355 0.7500; neighbours 1 C at 1.27 Å, 1 Li at 2.10 Å, 2 Cu at 2.45 Å
O ×6 at 0.5023 0.3824 0.2500; neighbours 1 H at 0.96 Å, 2 Cu at 1.93 Å, 1 Li at 2.06 Å
Volume 91.7 Å³ per formula unit, formation energy -11.34 eV per formula unit